## Relaxed crystal structures (computed, from a machine-learned potential, ±3 kJ/mol per atom)

NaAuCl4
Space group P2_1/c (No. 14), 96 atoms in the conventional cell
Cell: a = 11.146 Å, b = 11.113 Å, c = 20.547 Å, β = 106.83 °
Na ×4 at 0.1099 0.1168 0.1930
Na ×4 at 0.8018 0.1176 0.5585
Na ×4 at 0.7652 0.6273 0.5568
Na ×4 at 0.5991 0.3372 0.6926
Au ×4 at 0.5893 0.7851 0.1898
Au ×4 at 0.8725 0.1289 0.9463
Au ×4 at 0.5743 0.8928 0.4432
Au ×4 at 0.8892 0.5139 0.8003
Cl ×4 at 0.1510 0.0760 0.0601
Cl ×4 at 0.3148 0.0005 0.7002
Cl ×4 at 0.7691 0.6209 0.0195
Cl ×4 at 0.3816 0.9000 0.3651
Cl ×4 at 0.0791 0.3391 0.1195
Cl ×4 at 0.1006 0.6681 0.0504
Cl ×4 at 0.1381 0.8667 0.7811
Cl ×4 at 0.7918 0.7372 0.6865
Cl ×4 at 0.4168 0.9020 0.5554
Cl ×4 at 0.9050 0.0314 0.6958
Cl ×4 at 0.0286 0.6192 0.6362
Cl ×4 at 0.4387 0.4323 0.3907
Cl ×4 at 0.6111 0.1864 0.8064
Cl ×4 at 0.2236 0.8660 0.9689
Cl ×4 at 0.5580 0.6884 0.4427
Cl ×4 at 0.3778 0.3621 0.7292
Volume 152.2 Å³ per formula unit, formation energy -559 kJ/mol

---

NaAuCl4O2
Space group P-1 (No. 2), 32 atoms in the conventional cell
Cell: a = 7.013 Å, b = 7.891 Å, c = 16.704 Å, α = 76.60 °, β = 84.58 °, γ = 79.43 °
Na ×2 at 0.9802 0.9179 0.6962
Na ×2 at 0.4766 0.4183 0.1963
Au ×2 at 0.4516 0.0318 0.7368
Au ×2 at 0.9480 0.5321 0.2369
Cl ×2 at 0.2337 0.8829 0.8236
Cl ×2 at 0.1874 0.3853 0.3240
Cl ×2 at 0.2151 0.1684 0.6478
Cl ×2 at 0.1649 0.6782 0.1508
Cl ×2 at 0.6686 0.1780 0.6508
Cl ×2 at 0.7114 0.6687 0.1479
Cl ×2 at 0.6909 0.8853 0.8241
Cl ×2 at 0.7302 0.3832 0.3238
O ×2 at 0.0118 0.9354 0.5278
O ×2 at 0.5545 0.0527 0.9961
O ×2 at 0.9462 0.4466 0.5042
O ×2 at 0.4911 0.5645 0.9722
Volume 220.7 Å³ per formula unit, formation energy -539 kJ/mol

---

Rb2NdAuCl6
Space group Fm-3m (No. 225), 40 atoms in the conventional cell
Cell: a = 10.720 Å
Rb ×8 at 0.2500 0.2500 0.7500
Nd ×4 at 0.0000 0.5000 0.5000
Au ×4 at 0.5000 0.0000 0.0000
Cl ×24 at 0.7498 0.5000 0.0000
Volume 308.0 Å³ per formula unit, formation energy -1837 kJ/mol

---

## Mixtures of solids and their lowest-energy products at 0 K

AuCl3 + Ho = Au + HoCl3
Formation energies (eV): AuCl3 -1.25; Ho 0.00; Au 0.00; HoCl3 -10.03.
ΔE = 1×(0.00) + 1×(-10.03) − 1×(-1.25) − 1×(0.00) = -8.78 ± 0.1 eV

4 As2Se3 + 15 Nd2Se3 = 8 As + 3 Nd10Se19
Formation energies (eV): As2Se3 -0.705; Nd2Se3 -11.027; As 0.000; Nd10Se19 -57.354.
ΔE = 8×(0.000) + 3×(-57.354) − 4×(-0.705) − 15×(-11.027) ≈ -3.84 ± 1.5 eV

17 Eu2S3 + 17 Nd2S3 = 9 Eu3S4 + 2 Nd10S19 + 7 Nd2EuS4
Formation energies (eV): Eu2S3 -10.0595; Nd2S3 -12.1071; Eu3S4 -15.2031; Nd10S19 -62.0026; Nd2EuS4 -17.1567.
ΔE = 9×(-15.2031) + 2×(-62.0026) + 7×(-17.1567) − 17×(-10.0595) − 17×(-12.1071) ≈ -4.10 ± 0.9 eV

TiBr4 + Th = Ti + ThBr4
Formation energies (eV): TiBr4 -6.28; Th 0.00; Ti 0.00; ThBr4 -9.81.
ΔE = 1×(0.00) + 1×(-9.81) − 1×(-6.28) − 1×(0.00) = -3.53 ± 0.12 eV

Tl2O + Ho2O3: no products of lower energy found

6 ReF7 + 7 W = 6 Re + 7 WF6
Formation energies (eV): ReF7 -15.4100; W 0.0000; Re 0.0000; WF6 -18.5975.
ΔE = 6×(0.0000) + 7×(-18.5975) − 6×(-15.4100) − 7×(0.0000) ≈ -37.72 ± 0.8 eV

5 MoO2 + 4 Nb = 5 Mo + 2 Nb2O5
Formation energies (eV): MoO2 -6.094; Nb 0.000; Mo 0.000; Nb2O5 -19.887.
ΔE = 5×(0.000) + 2×(-19.887) − 5×(-6.094) − 4×(0.000) ≈ -9.30 ± 0.4 eV

2 FeF3 + 3 Ba = 2 Fe + 3 BaF2
Formation energies (eV): FeF3 -10.328; Ba 0.000; Fe 0.000; BaF2 -12.581.
ΔE = 2×(0.000) + 3×(-12.581) − 2×(-10.328) − 3×(0.000) ≈ -17.09 ± 0.2 eV